Relaxed crystal structures (calculated, from a machine-learned potential, ±0.05 eV per atom)

Cd3S3O20
Space group P-1 (No. 2), 52 atoms in the conventional cell
Cell: a = 8.825 Å, b = 9.105 Å, c = 9.544 Å, α = 88.87 °, β = 89.65 °, γ = 71.74 °
Cd ×2 at 0.2348 0.9667 0.9587; neighbours 4 O at 2.16–2.20 Å
Cd ×2 at 0.4871 0.2620 0.4852; neighbours 4 O at 2.14–2.23 Å
Cd ×2 at 0.1182 0.4105 0.2538; neighbours 5 O at 2.16–2.43 Å
S ×2 at 0.2364 0.5626 0.5482; neighbours 4 O at 1.45–1.49 Å
S ×2 at 0.4515 0.0422 0.2528; neighbours 4 O at 1.45–1.51 Å
S ×2 at 0.9428 0.2708 0.9967; neighbours 4 O at 1.45–1.49 Å
O ×2 at 0.0740 0.6001 0.6004; neighbours 1 S at 1.45 Å, 1 Cd at 2.21 Å
O ×2 at 0.2883 0.7010 0.5517; neighbours 1 S at 1.47 Å, 1 Cd at 2.14 Å
O ×2 at 0.3470 0.4350 0.6304; neighbours 1 S at 1.48 Å, 1 Cd at 2.19 Å
O ×2 at 0.2463 0.5081 0.4012; neighbours 1 S at 1.49 Å, 1 Cd at 2.18 Å
O ×2 at 0.3783 0.0117 0.1253; neighbours 1 S at 1.45 Å, 1 Cd at 2.16 Å
O ×2 at 0.0039 0.1322 0.9073; neighbours 1 S at 1.49 Å, 1 Cd at 2.17 Å
O ×2 at 0.3637 0.2032 0.3019; neighbours 1 S at 1.51 Å, 2 Cd at 2.23–2.43 Å
O ×2 at 0.0658 0.2579 0.1044; neighbours 1 S at 1.48 Å, 1 Cd at 2.16 Å
O ×2 at 0.6173 0.0372 0.2269; neighbours 1 S at 1.47 Å, 1 Cd at 2.19 Å
O ×2 at 0.7936 0.2630 0.0626; neighbours 1 S at 1.48 Å, 1 Cd at 2.20 Å
O ×2 at 0.4450 0.9350 0.3659; neighbours 1 S at 1.45 Å, 1 Cd at 2.20 Å
O ×2 at 0.9133 0.4125 0.9139; neighbours 1 S at 1.45 Å, 1 Cd at 2.20 Å
O ×2 at 0.1067 0.9812 0.3453; neighbours 1 O at 1.21 Å
O ×2 at 0.3032 0.2897 0.8956; neighbours 1 O at 1.21 Å
O ×2 at 0.1873 0.1882 0.5579; neighbours 1 O at 1.20 Å
O ×2 at 0.4306 0.5440 0.1625; neighbours 1 O at 1.20 Å
O ×2 at 0.1061 0.2472 0.6561; neighbours 1 O at 1.20 Å
O ×2 at 0.3787 0.6752 0.2018; neighbours 1 O at 1.20 Å
O ×2 at 0.9671 0.0555 0.3388; neighbours 1 O at 1.21 Å
O ×2 at 0.3706 0.3171 0.9965; neighbours 1 O at 1.21 Å
Volume 364.1 Å³ per formula unit, formation energy −27.93 eV per formula unit

Nb10B3Si3
Space group Fmm2 (No. 42), 64 atoms in the conventional cell
Cell: a = 8.906 Å, b = 11.648 Å, c = 8.947 Å
Nb ×16 at 0.1725 0.6420 0.0041; neighbours 2 B at 2.50 Å, 3 Si at 2.52–2.67 Å, 11 Nb at 2.82–3.45 Å
Nb ×8 at 0.0000 0.6389 0.3313; neighbours 3 B at 2.43–2.46 Å, 2 Si at 2.67 Å, 11 Nb at 2.83–3.36 Å
Nb ×8 at 0.0000 0.6425 0.6594; neighbours 2 B at 2.43 Å, 3 Si at 2.57–2.69 Å, 11 Nb at 2.91–3.45 Å
Nb ×8 at 0.7463 0.0000 0.2479; neighbours 3 B at 2.46–2.55 Å, 3 Si at 2.55–2.91 Å, 8 Nb at 2.82–2.92 Å
Si ×4 at 0.0000 0.5000 0.8794; neighbours 1 B at 2.19 Å, 8 Nb at 2.52–2.57 Å
Si ×8 at 0.7500 0.7500 0.7529; neighbours 10 Nb at 2.65–2.91 Å
B ×8 at 0.8844 0.0000 0.9986; neighbours 8 Nb at 2.43–2.55 Å
B ×4 at 0.5000 0.0000 0.1239; neighbours 1 Si at 2.19 Å, 8 Nb at 2.46–2.50 Å
Volume 232.1 Å³ per formula unit, formation energy −11.30 eV per formula unit

AlFeO3
Space group Amm2 (No. 38), 10 atoms in the conventional cell
Cell: a = 3.084 Å, b = 3.757 Å, c = 9.325 Å
Al ×2 at 0.0000 0.5000 0.6259; neighbours 5 O at 1.76–1.90 Å
Fe ×2 at 0.5000 0.0000 0.4448; neighbours 6 O at 1.96–2.08 Å
O ×2 at 0.0000 0.0000 0.3145; neighbours 1 Al at 1.76 Å, 2 Fe at 1.96 Å
O ×2 at 0.0000 0.0000 0.5953; neighbours 2 Al at 1.90 Å, 2 Fe at 2.08 Å
O ×2 at 0.5000 0.5000 0.5195; neighbours 2 Al at 1.83 Å, 2 Fe at 2.00 Å
Volume 54.0 Å³ per formula unit, formation energy −12.51 eV per formula unit